Crystal structures of Ca3SnS5 (computed, ±7 meV/atom)

1) R3m, 240.4 Å³ per formula unit, energy above the lowest 0 meV/atom
   Ca: 6 S at 2.76–3.05 Å
   Sn: 4 S at 2.34–2.40 Å
   S: 0 to 1 Sn at 2.34–2.40 Å, 3 to 6 Ca at 2.76–3.05 Å

2) R3m, 240.0 Å³ per formula unit, energy above the lowest 52 meV/atom
   Ca: 6 to 7 S at 2.69–3.47 Å
   Sn: 4 S at 2.29–2.44 Å
   S: 0 to 1 Sn at 2.29–2.44 Å, 3 to 6 Ca at 2.69–3.47 Å

3) I4/mcm, 203.9 Å³ per formula unit, energy above the lowest 117 meV/atom
   Ca: 8 to 10 S at 2.74–3.52 Å
   Sn: 4 S at 2.33 Å
   S: 5 to 6 Ca at 2.74–3.52 Å, 0 to 1 Sn at 2.33 Å

4) Cm, 248.9 Å³ per formula unit, energy above the lowest 63 meV/atom
   Ca: 6 S at 2.73–3.40 Å
   Sn: 4 S at 2.32–2.41 Å
   S: 0 to 1 Sn at 2.32–2.41 Å, 3 to 6 Ca at 2.73–3.40 Å

5) P6_3/mcm, 193.8 Å³ per formula unit, energy above the lowest 83 meV/atom
   Ca: 7 S at 2.75–2.96 Å
   Sn: 6 S at 2.56 Å
   S: 3 to 6 Ca at 2.75–2.96 Å, 0 to 2 Sn at 2.56 Å

6) P2_1/c, 241.9 Å³ per formula unit, energy above the lowest 65 meV/atom
   Ca: 5 to 6 S at 2.64–3.09 Å
   Sn: 4 S at 2.35–2.45 Å
   S: 0 to 1 Sn at 2.35–2.45 Å, 2 to 5 Ca at 2.64–3.09 Å